# Relaxed crystal structures (computed, from a machine-learned potential, ±0.07 eV/atom)

### Nb8Zn4C3
Space group Fd-3m (No. 227), 120 atoms in the conventional cell, origin choice 2
Cell: a = 11.915 Å
Nb ×48 at 0.1250 0.6250 0.8145
Nb ×16 at 0.0000 0.0000 0.5000
Zn ×32 at 0.5369 0.0369 0.2131
C ×16 at 0.2500 0.5000 0.7500
C ×8 at 0.1250 0.6250 0.6250
Volume 211.4 Å³ per formula unit, formation energy -0.209 eV/atom

---

### MgCo2N2
Space group P1 (No. 1), 5 atoms in the conventional cell
Cell: a = 3.560 Å, b = 3.738 Å, c = 3.895 Å, α = 77.39 °, β = 85.07 °, γ = 79.30 °
Mg ×1 at 0.2657 0.0484 0.9530
Co ×1 at 0.9777 0.7143 0.5707
Co ×1 at 0.5602 0.3876 0.3388
N ×1 at 0.4647 0.8769 0.4722
N ×1 at 0.0284 0.5562 0.0969
Volume 49.7 Å³ per formula unit, formation energy 0.070 eV/atom

---

### Li3Fe4B4O12
Space group P1 (No. 1), 23 atoms in the conventional cell
Cell: a = 5.164 Å, b = 5.167 Å, c = 9.867 Å, α = 90.81 °, β = 90.01 °, γ = 119.71 °
Li ×1 at 0.0219 0.3494 0.3417
Li ×1 at 0.9745 0.3253 0.8348
Li ×1 at 0.9935 0.6617 0.1048
Fe ×1 at 0.3373 0.3255 0.6175
Fe ×1 at 0.3062 0.9876 0.8664
Fe ×1 at 0.6727 0.9982 0.1177
Fe ×1 at 0.6891 0.6796 0.3727
B ×1 at 0.6598 0.6623 0.8721
B ×1 at 0.6664 0.9925 0.6240
B ×1 at 0.3423 0.0043 0.3690
B ×1 at 0.3323 0.3302 0.1223
O ×1 at 0.6352 0.7246 0.5805
O ×1 at 0.6685 0.9290 0.9012
O ×1 at 0.3923 0.4176 0.8287
O ×1 at 0.4156 0.0109 0.6564
O ×1 at 0.0734 0.3414 0.1343
O ×1 at 0.9409 0.2383 0.6391
O ×1 at 0.0875 0.7385 0.3545
O ×1 at 0.9099 0.6373 0.8884
O ×1 at 0.6154 0.0315 0.3390
O ×1 at 0.6000 0.5818 0.1547
O ×1 at 0.3253 0.0702 0.0815
O ×1 at 0.3286 0.2578 0.4121
Volume 228.6 Å³ per formula unit, formation energy -2.223 eV/atom

---

### Ca2Y2H2Si4CO16
Space group Pnma (No. 62), 108 atoms in the conventional cell
Cell: a = 14.228 Å, b = 12.943 Å, c = 6.724 Å
Ca ×8 at 0.4524 0.0777 0.1992
Y ×8 at 0.2191 0.0564 0.3875
Si ×8 at 0.1472 0.1305 0.8876
Si ×8 at 0.4306 0.1308 0.6605
H ×4 at 0.3182 0.2500 0.1858
H ×4 at 0.3788 0.2500 0.9906
C ×4 at 0.1261 0.2500 0.3852
O ×8 at 0.0355 0.1134 0.9444
O ×8 at 0.1704 0.0525 0.7061
O ×8 at 0.2170 0.0950 0.0606
O ×4 at 0.1607 0.2500 0.8238
O ×8 at 0.4196 0.0522 0.8461
O ×8 at 0.3613 0.1101 0.4797
O ×4 at 0.4251 0.2500 0.7442
O ×8 at 0.0832 0.1636 0.3853
O ×4 at 0.2160 0.2500 0.3858
O ×4 at 0.3823 0.2500 0.1355
Volume 309.6 Å³ per formula unit, formation energy -3.084 eV/atom

---

### Ba3Sb2O
Space group Pbam (No. 55), 24 atoms in the conventional cell
Cell: a = 12.379 Å, b = 12.620 Å, c = 5.054 Å
Ba ×4 at 0.7440 0.7591 0.5000
Ba ×4 at 0.6800 0.9840 0.0000
Ba ×4 at 0.9717 0.8272 0.0000
Sb ×4 at 0.4887 0.8870 0.5000
Sb ×4 at 0.6132 0.5195 0.5000
O ×4 at 0.7696 0.8044 0.0000
Volume 197.4 Å³ per formula unit, formation energy -1.760 eV/atom

---

### Mg6Si5
Space group Pm (No. 6), 22 atoms in the conventional cell
Cell: a = 6.935 Å, b = 4.195 Å, c = 14.527 Å, β = 99.50 °
Mg ×1 at 0.4102 0.0000 0.9520
Mg ×1 at 0.7770 0.0000 0.5632
Mg ×1 at 0.3164 0.5000 0.2925
Mg ×1 at 0.9848 0.0000 0.7865
Mg ×1 at 0.4656 0.0000 0.7135
Mg ×1 at 0.5844 0.0000 0.2034
Mg ×1 at 0.8236 0.5000 0.3961
Mg ×1 at 0.4343 0.5000 0.5202
Mg ×1 at 0.6624 0.5000 0.8468
Mg ×1 at 0.1130 0.0000 0.1189
Mg ×1 at 0.7183 0.5000 0.0555
Mg ×1 at 0.0808 0.5000 0.9557
Si ×1 at 0.1613 0.0000 0.5758
Si ×1 at 0.2258 0.0000 0.4244
Si ×1 at 0.3682 0.5000 0.1020
Si ×1 at 0.2715 0.5000 0.8109
Si ×1 at 0.7384 0.5000 0.6745
Si ×1 at 0.5555 0.0000 0.3926
Si ×1 at 0.9167 0.5000 0.2204
Si ×1 at 0.0855 0.5000 0.6531
Si ×1 at 0.8205 0.0000 0.9529
Si ×1 at 0.9893 0.0000 0.2926
Volume 208.4 Å³ per formula unit, formation energy 0.000 eV/atom

---

### CsMg6AlO8
Space group P1 (No. 1), 16 atoms in the conventional cell
Cell: a = 4.028 Å, b = 4.032 Å, c = 12.078 Å, α = 95.41 °, β = 97.73 °, γ = 90.01 °
Cs ×1 at 0.3253 0.3758 0.9434
Mg ×1 at 0.0425 0.0299 0.4801
Mg ×1 at 0.5396 0.5279 0.4730
Mg ×1 at 0.4632 0.9750 0.2838
Mg ×1 at 0.6137 0.0791 0.6558
Mg ×1 at 0.9633 0.4737 0.2837
Mg ×1 at 0.1128 0.5800 0.6553
Al ×1 at 0.8977 0.9209 0.1243
O ×1 at 0.9610 0.9729 0.2782
O ×1 at 0.1166 0.0818 0.6636
O ×1 at 0.4732 0.4817 0.3084
O ×1 at 0.6195 0.5835 0.6712
O ×1 at 0.3932 0.9265 0.1083
O ×1 at 0.5430 0.0303 0.4814
O ×1 at 0.8926 0.4308 0.1082
O ×1 at 0.0430 0.5303 0.4813
Volume 193.5 Å³ per formula unit, formation energy -2.797 eV/atom

---

### Pu3In
Space group Pm-3m (No. 221), 4 atoms in the conventional cell
Cell: a = 4.714 Å
Pu ×3 at 0.5000 0.5000 0.0000
In ×1 at 0.0000 0.0000 0.0000
Volume 104.8 Å³ per formula unit, formation energy -0.294 eV/atom
Same arrangement of atoms: SrEu3, Hf3Pb, Ni3Hg, K3Hf